# Relaxed crystal structures (computed, machine-learned potential, ±0.05 eV/atom)

NdDy3
Space group Pm-3m (No. 221), 4 atoms in the conventional cell
Cell: a = 4.988 Å
Nd ×1 at 0.0000 0.0000 0.0000; neighbours 12 Dy at 3.53 Å, 6 Nd at 4.99 Å
Dy ×3 at 0.0000 0.5000 0.5000; neighbours 8 Dy at 3.53 Å, 4 Nd at 3.53 Å
Volume 124.1 Å³ per formula unit, formation energy 0.026 eV/atom

---

Ni4NdDyO12
Space group Pm (No. 6), 18 atoms in the conventional cell
Cell: a = 5.045 Å, b = 7.210 Å, c = 5.241 Å, β = 90.11 °
Nd ×1 at 0.9868 0.5000 0.0613; neighbours 12 O at 2.20–3.29 Å
Dy ×1 at 0.4840 0.0000 0.4295; neighbours 10 O at 2.17–3.14 Å
Ni ×2 at 0.0013 0.7507 0.5104; neighbours 6 O at 1.84–1.94 Å
Ni ×2 at 0.5026 0.2461 0.9887; neighbours 6 O at 1.84–1.94 Å
O ×2 at 0.7944 0.6962 0.7894; neighbours 2 Ni at 1.84 Å, 1 Nd at 2.23 Å
O ×2 at 0.1959 0.8004 0.1995; neighbours 2 Ni at 1.93 Å, 1 Dy at 2.37 Å, 1 Nd at 2.52 Å
O ×2 at 0.2967 0.8085 0.7088; neighbours 2 Ni at 1.84–1.86 Å, 1 Dy at 2.22 Å, 1 Nd at 3.29 Å
O ×2 at 0.6943 0.7042 0.3031; neighbours 2 Ni at 1.92–1.94 Å, 1 Nd at 2.44 Å, 1 Dy at 2.47 Å
O ×1 at 0.1134 0.5000 0.4908; neighbours 2 Ni at 1.90 Å, 2 Nd at 2.34–3.06 Å
O ×1 at 0.9053 0.0000 0.5175; neighbours 2 Ni at 1.86 Å, 2 Dy at 2.17–2.96 Å
O ×1 at 0.4165 0.5000 0.9918; neighbours 2 Ni at 1.88 Å, 2 Nd at 2.20–2.90 Å
O ×1 at 0.6172 0.0000 0.0154; neighbours 2 Ni at 1.87 Å, 2 Dy at 2.27–3.14 Å
Volume 190.7 Å³ per formula unit, formation energy -1.263 eV/atom

---

DyNi5
Space group P6/mmm (No. 191), 6 atoms in the conventional cell
Cell: a = 4.853 Å, c = 3.939 Å
Dy ×1 at 0.0000 0.0000 0.0000; neighbours 18 Ni at 2.80–3.13 Å, 2 Dy at 3.94 Å
Ni ×3 at 0.0000 0.5000 0.5000; neighbours 8 Ni at 2.42 Å, 4 Dy at 3.13 Å
Ni ×2 at 0.3333 0.6667 0.0000; neighbours 9 Ni at 2.42–2.80 Å, 3 Dy at 2.80 Å
Volume 80.3 Å³ per formula unit, formation energy -0.309 eV/atom

---

DyNi2
Space group Fd-3m (No. 227), 24 atoms in the conventional cell, origin choice 2
Cell: a = 7.135 Å
Dy ×8 at 0.6250 0.6250 0.6250; neighbours 12 Ni at 2.96 Å, 4 Dy at 3.09 Å
Ni ×16 at 0.2500 0.7500 0.5000; neighbours 6 Ni at 2.52 Å, 6 Dy at 2.96 Å
Volume 45.4 Å³ per formula unit, formation energy -0.443 eV/atom

---

Dy2Ni7
Space group P6_3/mmc (No. 194), 36 atoms in the conventional cell
Cell: a = 4.911 Å, c = 24.010 Å
Dy ×4 at 0.6667 0.3333 0.9706; neighbours 12 Ni at 2.80–3.10 Å, 4 Dy at 3.17–3.47 Å
Dy ×4 at 0.6667 0.3333 0.8259; neighbours 18 Ni at 2.84–3.25 Å, 2 Dy at 3.47–3.64 Å
Ni ×2 at 0.0000 0.0000 0.0000; neighbours 6 Ni at 2.49 Å, 6 Dy at 2.92 Å
Ni ×6 at 0.1668 0.3335 0.7500; neighbours 8 Ni at 2.44–2.46 Å, 4 Dy at 3.06 Å
Ni ×12 at 0.1672 0.3343 0.9146; neighbours 7 Ni at 2.42–2.49 Å, 5 Dy at 2.80–3.25 Å
Ni ×4 at 0.0000 0.0000 0.8325; neighbours 9 Ni at 2.43–2.84 Å, 3 Dy at 2.84 Å
Ni ×4 at 0.6667 0.3333 0.1673; neighbours 9 Ni at 2.42–2.84 Å, 3 Dy at 2.84 Å
Volume 125.4 Å³ per formula unit, formation energy -0.378 eV/atom

---

Dy3Ni2
Space group C2/m (No. 12), 20 atoms in the conventional cell
Cell: a = 13.299 Å, b = 3.634 Å, c = 9.468 Å, β = 106.84 °
Dy ×4 at 0.1437 0.0000 0.8714; neighbours 5 Ni at 2.80–3.64 Å, 11 Dy at 3.48–4.28 Å
Dy ×4 at 0.0975 0.5000 0.1730; neighbours 3 Ni at 2.75–2.80 Å, 11 Dy at 3.50–4.01 Å
Dy ×4 at 0.3673 0.5000 0.5007; neighbours 7 Ni at 2.82–3.09 Å, 10 Dy at 3.48–4.28 Å
Ni ×4 at 0.2576 0.0000 0.2700; neighbours 1 Ni at 2.64 Å, 8 Dy at 2.75–3.64 Å
Ni ×4 at 0.4652 0.0000 0.3550; neighbours 2 Ni at 2.63 Å, 7 Dy at 2.80–2.89 Å
Volume 109.5 Å³ per formula unit, formation energy -0.352 eV/atom

* * *

# Relaxed crystal structures (±1.2 kcal/mol per atom)

Dy2Ni17
Space group P6_3/mmc (No. 194), 38 atoms in the conventional cell
Cell: a = 8.239 Å, c = 7.983 Å
Dy ×2 at 0.0000 0.0000 0.7500; neighbours 18 Ni at 2.90–3.21 Å, 5 Dy at 3.99–4.76 Å
Dy ×2 at 0.6667 0.3333 0.2500; neighbours 20 Ni at 2.81–3.10 Å, 3 Dy at 4.76 Å
Ni ×4 at 0.6667 0.3333 0.8977; neighbours 13 Ni at 2.36–2.69 Å, 1 Dy at 2.81 Å
Ni ×6 at 0.5000 0.0000 0.0000; neighbours 10 Ni at 2.37–2.51 Å, 2 Dy at 3.10 Å
Ni ×12 at 0.3711 0.0433 0.7500; neighbours 10 Ni at 2.34–2.69 Å, 2 Dy at 2.90–2.96 Å
Ni ×12 at 0.8343 0.6687 0.0215; neighbours 9 Ni at 2.39–2.59 Å, 3 Dy at 2.99–3.21 Å
Volume 234.6 Å³ per formula unit, formation energy −81 kcal/mol
Same arrangement of atoms: Be17Hf2, Eu2Ni17, Tb2Ni17, Ho2Co17

DyNi
Space group Pnma (No. 62), 8 atoms in the conventional cell
Cell: a = 6.946 Å, b = 4.176 Å, c = 5.411 Å
Dy ×4 at 0.6806 0.2500 0.3654; neighbours 7 Ni at 2.85–2.92 Å, 10 Dy at 3.55–4.18 Å
Ni ×4 at 0.5361 0.2500 0.8717; neighbours 2 Ni at 2.56 Å, 7 Dy at 2.85–2.92 Å
Volume 39.2 Å³ per formula unit, formation energy −20 kcal/mol

DyNi3
Space group R-3m (No. 166), 36 atoms in the conventional cell
Cell: a = 4.936 Å, c = 24.237 Å
Dy ×6 at 0.0000 0.0000 0.8610; neighbours 12 Ni at 2.83–3.07 Å, 4 Dy at 3.15–3.37 Å
Dy ×3 at 0.0000 0.0000 0.0000; neighbours 18 Ni at 2.85–3.17 Å, 2 Dy at 3.37 Å
Ni ×18 at 0.0007 0.5004 0.9179; neighbours 7 Ni at 2.44–2.50 Å, 5 Dy at 2.83–3.17 Å
Ni ×6 at 0.0000 0.0000 0.6669; neighbours 9 Ni at 2.44–2.85 Å, 3 Dy at 2.85 Å
Ni ×3 at 0.6667 0.3333 0.8333; neighbours 6 Ni at 2.50 Å, 6 Dy at 2.93 Å
Volume 56.8 Å³ per formula unit, formation energy −37 kcal/mol
Same arrangement of atoms: HoNi3, DyCo3, YIr3, LaRh3

DyNi4P2
Space group P4_2/mnm (No. 136), 14 atoms in the conventional cell
Cell: a = 7.070 Å, c = 3.582 Å
Dy ×2 at 0.0000 0.0000 0.0000; neighbours 6 P at 2.80–2.84 Å, 12 Ni at 3.04–3.15 Å, 2 Dy at 3.58 Å
Ni ×8 at 0.8368 0.5847 0.0000; neighbours 3 P at 2.30 Å, 6 Ni at 2.52–2.60 Å, 3 Dy at 3.04–3.15 Å
P ×4 at 0.2798 0.7202 0.0000; neighbours 6 Ni at 2.30 Å, 3 Dy at 2.80–2.84 Å
Volume 89.5 Å³ per formula unit, formation energy −143 kcal/mol
Same arrangement of atoms: YFe4Si2, HoNi4As2, LuNi4As2, ZrNi4As2

DyNi2P2
Space group I4/mmm (No. 139), 10 atoms in the conventional cell
Cell: a = 3.858 Å, c = 9.298 Å
Dy ×2 at 0.5000 0.5000 0.5000; neighbours 10 P at 2.96–3.51 Å, 8 Ni at 3.02 Å, 4 Dy at 3.86 Å
Ni ×4 at 0.0000 0.5000 0.7500; neighbours 4 P at 2.26 Å, 4 Ni at 2.73 Å, 4 Dy at 3.02 Å
P ×4 at 0.0000 0.0000 0.6224; neighbours 4 Ni at 2.26 Å, 1 P at 2.28 Å, 5 Dy at 2.96–3.51 Å
Volume 69.2 Å³ per formula unit, formation energy −125 kcal/mol
Same arrangement of atoms: SrAu2Ge2, GdCu2Ge2, ThPd2Ge2, NdCo2Si2

Dy2Ni12P7
Space group P-6 (No. 174), 21 atoms in the conventional cell
Cell: a = 9.031 Å, c = 3.645 Å
Dy ×1 at 0.0000 0.0000 0.0000; neighbours 6 P at 2.86 Å, 12 Ni at 3.00–3.19 Å, 2 Dy at 3.65 Å
Dy ×1 at 0.3333 0.6667 0.5000; neighbours 6 P at 2.84 Å, 12 Ni at 2.94–3.54 Å, 2 Dy at 3.65 Å
Ni ×3 at 0.0488 0.7645 0.5000; neighbours 4 P at 2.25–2.33 Å, 5 Ni at 2.59–2.64 Å, 3 Dy at 3.00–3.11 Å
Ni ×3 at 0.1001 0.3929 0.0000; neighbours 4 P at 2.24–2.32 Å, 5 Ni at 2.49–2.82 Å, 3 Dy at 2.94–3.19 Å
Ni ×3 at 0.8815 0.4274 0.5000; neighbours 5 P at 2.30–2.54 Å, 9 Ni at 2.64–2.92 Å, 1 Dy at 3.54 Å
Ni ×3 at 0.8193 0.6076 0.0000; neighbours 4 P at 2.15–2.30 Å, 7 Ni at 2.49–2.68 Å, 1 Dy at 3.07 Å
P ×3 at 0.7788 0.7391 0.5000; neighbours 7 Ni at 2.25–2.33 Å, 2 Dy at 2.86 Å
P ×1 at 0.6667 0.3333 0.0000; neighbours 9 Ni at 2.15–2.48 Å
P ×3 at 0.0744 0.6269 0.0000; neighbours 7 Ni at 2.22–2.54 Å, 2 Dy at 2.84 Å
Volume 257.5 Å³ per formula unit, formation energy −400 kcal/mol
Same arrangement of atoms: Lu2Ni12As7, Er2Co12P7, Lu2Ni12P7, Er2Ni12As7

Dy12Ni6Pb
Space group Im-3 (No. 204), 38 atoms in the conventional cell
Cell: a = 9.617 Å
Dy ×24 at 0.8118 0.6978 0.0000; neighbours 4 Ni at 2.62–3.45 Å, 1 Pb at 3.42 Å, 10 Dy at 3.55–3.81 Å
Ni ×12 at 0.5000 0.0000 0.6243; neighbours 1 Ni at 2.39 Å, 8 Dy at 2.62–3.45 Å
Pb ×2 at 0.5000 0.5000 0.5000; neighbours 12 Dy at 3.42 Å
Volume 444.8 Å³ per formula unit, formation energy −169 kcal/mol
Same arrangement of atoms: La12Ni6Pb, Pr12Ni6Pb, Pr12Co6In, Nd12Ni6Pb

Dy2RuNi
Space group Fm-3m (No. 225), 16 atoms in the conventional cell
Cell: a = 6.722 Å
Dy ×8 at 0.2500 0.2500 0.2500; neighbours 4 Ru at 2.91 Å, 4 Ni at 2.91 Å, 18 Dy at 3.36–4.75 Å
Ni ×4 at 0.0000 0.0000 0.0000; neighbours 8 Dy at 2.91 Å, 6 Ru at 3.36 Å
Ru ×4 at 0.5000 0.0000 0.0000; neighbours 8 Dy at 2.91 Å, 6 Ni at 3.36 Å
Volume 75.9 Å³ per formula unit, formation energy −35 kcal/mol